Crystal structures of Li8ZrO6 (computed, machine-learned potential, ±2 kcal/mol)

A) R-3, 131.4 Å³ per formula unit, relative energy 0.0 kcal/mol
   Li: 4 O at 1.87–1.99 Å
   Li: 6 O at 2.13–2.39 Å
   Zr: 6 O at 2.11 Å
   O: 6 Li at 1.87–2.39 Å, 1 Zr at 2.11 Å
B) P6_3cm, 147.7 Å³ per formula unit, relative energy 29.7 kcal/mol
   Li: 4 O at 1.93–2.03 Å
   Li: 4 O at 1.93–2.42 Å
   Li: 4 O at 1.94–2.05 Å
   Zr: 4 O at 1.95–1.99 Å
   O: 4 Li at 1.93–1.96 Å, 1 Zr at 1.95 Å
   O: 7 Li at 1.93–2.05 Å
   O: 1 Zr at 1.99 Å, 6 Li at 2.03–2.42 Å